HoAGa in Pnma (No. 62): A = Ni, Pd and Pt (computed, ±1.2 kcal/mol per atom)

compound  a (Å)  b (Å)  c (Å)  volume per formula unit (Å³)  energy of formation (kcal/mol)
HoNiGa    6.748  4.245  7.300  52.3                          −49
HoPdGa    6.808  4.405  7.561  56.7                          −68
HoPtGa    6.811  4.370  7.582  56.4                          −81

Crystal structures of HoGaO3 (±3 kJ/mol)

A) P6_3cm, 60.6 Å³ per formula unit, energy above the lowest 8.6 kJ/mol; a = 6.015 Å, c = 11.599 Å
   Ho (0.667, 0.333, 0.730): 7 O at 2.25–2.50 Å
   Ho (0.000, 0.000, 0.771): 7 O at 2.26–2.36 Å
   Ga (0.666, 0.666, 0.997): 5 O at 1.88–2.03 Å
   O (0.694, 0.694, 0.159): 1 Ga at 1.89 Å, 3 Ho at 2.25 Å
   O (0.640, 0.640, 0.836): 1 Ga at 1.88 Å, 3 Ho at 2.28 Å
   O (0.667, 0.333, 0.515): 3 Ga at 2.01 Å, 1 Ho at 2.50 Å
   O (0.000, 0.000, 0.975): 3 Ga at 2.03 Å, 1 Ho at 2.36 Å
B) Pnma, 54.1 Å³ per formula unit, energy above the lowest 0.0 kJ/mol; a = 5.517 Å, b = 7.504 Å, c = 5.232 Å
   Ho (0.067, 0.750, 0.518): 9 O at 2.23–3.13 Å
   Ga (0.500, 0.500, 0.500): 6 O at 1.97–2.00 Å
   O (0.536, 0.250, 0.606): 2 Ga at 1.97 Å, 3 Ho at 2.23–3.13 Å
   O (0.804, 0.555, 0.694): 2 Ga at 1.98–2.00 Å, 3 Ho at 2.26–2.64 Å

Relaxed crystal structure (±0.05 eV/atom)

Ho3Ni6Ga2
Space group Im-3m (No. 229), 44 atoms in the conventional cell
Cell: a = 8.814 Å
Ho ×12 at 0.5000 0.5000 0.2104
Ga ×8 at 0.7500 0.7500 0.2500
Ni ×24 at 0.8368 0.8368 0.5000
Volume 171.2 Å³ per formula unit, formation energy -0.585 eV/atom
Same arrangement of atoms: Tm3Ni6Ga2, Nd3Ni6Ga2, Pr3Ni6Si2, Lu3Ni6Si2

Relaxed crystal structure (±0.05 eV per atom)

### Ho2NiGa3
Space group Cm (No. 8), 12 atoms in the conventional cell
Cell: a = 10.097 Å, b = 4.302 Å, c = 6.974 Å, β = 132.58 °
Ho ×2; neighbours 9 Ga at 2.95–3.21 Å, 3 Ni at 3.11–3.16 Å, 6 Ho at 3.52–4.30 Å
Ho ×2; neighbours 9 Ga at 2.95–3.32 Å, 3 Ni at 2.97–2.99 Å, 6 Ho at 3.52–4.30 Å
Ga ×2; neighbours 1 Ni at 2.44 Å, 3 Ga at 2.58–2.90 Å, 6 Ho at 2.95–3.32 Å
Ga ×2; neighbours 2 Ni at 2.44 Å, 2 Ga at 2.63–2.90 Å, 6 Ho at 3.01–3.15 Å
Ga ×2; neighbours 3 Ga at 2.58–2.63 Å, 1 Ni at 2.68 Å, 6 Ho at 2.95–3.21 Å
Ni ×2; neighbours 4 Ga at 2.44–2.68 Å, 6 Ho at 2.97–3.16 Å
Volume 111.5 Å³ per formula unit, formation energy -4.46 eV per formula unit

Relaxed crystal structures

Ho2Ni2Ga
Space group Immm (No. 71), 10 atoms in the conventional cell
Cell: a = 4.158 Å, b = 5.296 Å, c = 8.179 Å
Ho ×4 at 0.0000 0.5000 0.2983
Ga ×2 at 0.5000 0.5000 0.0000
Ni ×4 at 0.5000 0.7339 0.5000
Volume 90.0 Å³ per formula unit, formation energy -3.05 eV per formula unit

LiZnCl3O3
Space group P1 (No. 1), 32 atoms in the conventional cell
Cell: a = 6.586 Å, b = 10.336 Å, c = 10.578 Å, α = 107.50 °, β = 97.92 °, γ = 103.43 °
Li ×1 at 0.1477 0.0179 0.2869
Li ×1 at 0.6894 0.5814 0.5983
Li ×1 at 0.7997 0.8711 0.7835
Li ×1 at 0.2997 0.6539 0.5093
Zn ×1 at 0.3709 0.2712 0.6544
Zn ×1 at 0.9170 0.2791 0.8593
Zn ×1 at 0.6861 0.6646 0.3189
Zn ×1 at 0.0107 0.6888 0.0456
Cl ×1 at 0.2750 0.3131 0.8602
Cl ×1 at 0.7327 0.2867 0.6633
Cl ×1 at 0.7961 0.7897 0.1874
Cl ×1 at 0.3403 0.5668 0.2816
Cl ×1 at 0.1915 0.0507 0.5168
Cl ×1 at 0.8815 0.4624 0.0359
Cl ×1 at 0.8719 0.5512 0.4173
Cl ×1 at 0.3094 0.8630 0.1544
Cl ×1 at 0.7018 0.8643 0.5294
Cl ×1 at 0.9166 0.6860 0.8280
Cl ×1 at 0.3319 0.4445 0.5715
Cl ×1 at 0.7730 0.0877 0.9113
O ×1 at 0.4216 0.2227 0.1971
O ×1 at 0.0148 0.2829 0.2363
O ×1 at 0.4216 0.6414 0.9019
O ×1 at 0.1591 0.8013 0.6364
O ×1 at 0.2727 0.1497 0.0945
O ×1 at 0.8776 0.1073 0.2989
O ×1 at 0.4628 0.7470 0.8724
O ×1 at 0.2768 0.9040 0.7403
O ×1 at 0.6014 0.7561 0.6112
O ×1 at 0.1789 0.9758 0.8138
O ×1 at 0.4053 0.1970 0.3068
O ×1 at 0.8644 0.2206 0.2771
Volume 162.7 Å³ per formula unit, formation energy -7.16 eV per formula unit

LiBi2P3O11
Space group P1 (No. 1), 34 atoms in the conventional cell
Cell: a = 8.112 Å, b = 8.116 Å, c = 9.186 Å, α = 99.50 °, β = 111.19 °, γ = 113.81 °
Li ×1 at 0.1731 0.9503 0.7099
Li ×1 at 0.2402 0.4631 0.2895
Bi ×1 at 0.9154 0.3538 0.8244
Bi ×1 at 0.9763 0.9221 0.3152
Bi ×1 at 0.5296 0.0914 0.1755
Bi ×1 at 0.6063 0.6605 0.6846
P ×1 at 0.4492 0.6612 0.9764
P ×1 at 0.0613 0.0612 0.0000
P ×1 at 0.8336 0.5398 0.4962
P ×1 at 0.6850 0.4731 0.0238
P ×1 at 0.4372 0.9369 0.5004
P ×1 at 0.0435 0.3375 0.5034
O ×1 at 0.8355 0.9442 0.8601
O ×1 at 0.4321 0.9800 0.3448
O ×1 at 0.2598 0.6317 0.9862
O ×1 at 0.6392 0.8429 0.1177
O ×1 at 0.4298 0.6705 0.8063
O ×1 at 0.1102 0.2692 0.0683
O ×1 at 0.8848 0.7464 0.5243
O ×1 at 0.4849 0.4849 0.0003
O ×1 at 0.8189 0.4920 0.6467
O ×1 at 0.6387 0.3925 0.3353
O ×1 at 0.2566 0.9389 0.5208
O ×1 at 0.2004 0.0420 0.9308
O ×1 at 0.8650 0.6242 0.1935
O ×1 at 0.7246 0.5211 0.8819
O ×1 at 0.0262 0.5263 0.5001
O ×1 at 0.6461 0.2742 0.0143
O ×1 at 0.4175 0.7355 0.4787
O ×1 at 0.0558 0.3024 0.6637
O ×1 at 0.8456 0.1729 0.3520
O ×1 at 0.2224 0.3609 0.4758
O ×1 at 0.0875 0.9775 0.1415
O ×1 at 0.6349 0.0858 0.6577
Volume 240.2 Å³ per formula unit, formation energy -36.47 eV per formula unit

Ba2CaAl2Fe8O14
Space group P1 (No. 1), 27 atoms in the conventional cell
Cell: a = 5.926 Å, b = 6.057 Å, c = 11.287 Å, α = 76.29 °, β = 77.50 °, γ = 61.85 °
Ba ×1 at 0.7770 0.9255 0.5755
Ba ×1 at 0.2813 0.3683 0.0178
Ca ×1 at 0.5213 0.6268 0.3843
Al ×1 at 0.6039 0.6601 0.1066
Al ×1 at 0.3706 0.4653 0.7083
Fe ×1 at 0.3115 0.9350 0.8313
Fe ×1 at 0.0567 0.6000 0.2945
Fe ×1 at 0.0680 0.1258 0.2787
Fe ×1 at 0.8677 0.9494 0.8418
Fe ×1 at 0.8459 0.3993 0.8319
Fe ×1 at 0.5451 0.1225 0.2714
Fe ×1 at 0.1342 0.2839 0.5439
Fe ×1 at 0.9620 0.0194 0.0322
O ×1 at 0.3323 0.8143 0.0036
O ×1 at 0.2698 0.0593 0.4170
O ×1 at 0.3842 0.4234 0.5583
O ×1 at 0.8068 0.8127 0.0078
O ×1 at 0.7670 0.3846 0.0083
O ×1 at 0.8721 0.5895 0.4553
O ×1 at 0.9056 0.9681 0.2221
O ×1 at 0.0408 0.1320 0.7100
O ×1 at 0.0425 0.6144 0.7703
O ×1 at 0.4313 0.9247 0.2005
O ×1 at 0.4128 0.4821 0.2251
O ×1 at 0.5263 0.6261 0.7452
O ×1 at 0.8672 0.4752 0.2183
O ×1 at 0.5065 0.1510 0.7908
Volume 344.5 Å³ per formula unit, formation energy -56.45 eV per formula unit

HfRh2Sn
Space group Fm-3m (No. 225), 16 atoms in the conventional cell
Cell: a = 6.411 Å
Hf ×4 at 0.0000 0.0000 0.0000
Sn ×4 at 0.0000 0.0000 0.5000
Rh ×8 at 0.7500 0.2500 0.2500
Volume 65.9 Å³ per formula unit, formation energy -3.46 eV per formula unit
Same arrangement of atoms: LiIr2Al, Sc2OsIn, Sc2OsCd, LiTaRu2

SiO2
Space group P2/m (No. 10), 102 atoms in the conventional cell
Cell: a = 13.650 Å, b = 11.253 Å, c = 13.662 Å, β = 119.97 °
Si ×4 at 0.3317 0.8586 0.6657
Si ×2 at 0.1536 0.0000 0.8808
Si ×2 at 0.8842 0.0000 0.7319
Si ×2 at 0.2650 0.0000 0.1491
Si ×4 at 0.0158 0.6375 0.3928
Si ×4 at 0.3777 0.6365 0.9866
Si ×4 at 0.6070 0.6362 0.6240
Si ×4 at 0.8022 0.7699 0.2221
Si ×4 at 0.4198 0.7759 0.1977
Si ×4 at 0.7761 0.7728 0.5802
O ×2 at 0.6791 0.0000 0.3378
O ×2 at 0.5000 0.6512 0.5000
O ×2 at 0.0000 0.6602 0.5000
O ×2 at 0.5000 0.6578 0.0000
O ×2 at 0.1987 0.0000 0.0138
O ×2 at 0.0183 0.0000 0.8139
O ×2 at 0.1756 0.0000 0.1925
O ×2 at 0.3646 0.5000 0.0122
O ×2 at 0.0057 0.5000 0.6427
O ×2 at 0.3524 0.5000 0.3548
O ×4 at 0.7988 0.8843 0.1505
O ×4 at 0.3438 0.8843 0.1977
O ×4 at 0.8491 0.8845 0.6525
O ×4 at 0.7643 0.1964 0.3126
O ×4 at 0.5453 0.1793 0.2340
O ×4 at 0.2913 0.2811 0.3618
O ×4 at 0.3630 0.2791 0.0729
O ×4 at 0.9288 0.2817 0.2891
O ×4 at 0.8578 0.6731 0.5758
O ×4 at 0.4275 0.6755 0.2845
O ×4 at 0.7181 0.6695 0.1391
O ×4 at 0.3143 0.8120 0.5469
Volume 53.5 Å³ per formula unit, formation energy -9.48 eV per formula unit

Crystal structures of Ho3Mn3Ga2Si (±6 kJ/mol)

1) P-62m, 176.5 Å³ per formula unit, relative energy 25.5 kJ/mol
   Ho: 1 Si at 2.92 Å, 4 Ga at 2.95 Å, 6 Mn at 3.22–3.25 Å, 6 Ho at 3.69–4.07 Å
   Mn: 2 Si at 2.63 Å, 2 Ga at 2.78 Å, 2 Mn at 2.87 Å, 6 Ho at 3.22–3.25 Å
   Ga: 3 Mn at 2.78 Å, 6 Ho at 2.95 Å
   Si: 6 Mn at 2.63 Å, 3 Ho at 2.92 Å
2) P-6, 176.9 Å³ per formula unit, relative energy 0.0 kJ/mol
   Ho: 3 Ga at 2.95–2.97 Å, 2 Si at 2.95 Å, 6 Mn at 3.16–3.34 Å, 6 Ho at 3.59–4.19 Å
   Mn: 3 Ga at 2.68–2.74 Å, 1 Si at 2.69 Å, 2 Mn at 2.89 Å, 6 Ho at 3.16–3.34 Å
   Ga: 6 Mn at 2.68 Å, 3 Ho at 2.95 Å
   Ga: 3 Mn at 2.74 Å, 6 Ho at 2.97 Å
   Si: 3 Mn at 2.69 Å, 6 Ho at 2.95 Å